Crystal structures (computed, machine-learned potential, ±1.5 kcal/mol per atom)

TiVRe2
Space group Fm-3m (No. 225), 16 atoms in the conventional cell
Cell: a = 6.121 Å
Ti ×4 at 0.5000 0.5000 0.5000; neighbours 8 Re at 2.65 Å, 6 V at 3.06 Å
V ×4 at 0.0000 0.0000 0.0000; neighbours 8 Re at 2.65 Å, 6 Ti at 3.06 Å
Re ×8 at 0.7500 0.2500 0.7500; neighbours 4 V at 2.65 Å, 4 Ti at 2.65 Å, 6 Re at 3.06 Å
Volume 57.3 Å³ per formula unit, formation energy -32 kcal/mol
Same arrangement of atoms: Zr2OsCu, Nd2RuAg, Ta2NbPt, YAg2Cd

Ti2VRe
Space group Pm (No. 6), 4 atoms in the conventional cell
Cell: a = 2.775 Å, b = 4.331 Å, c = 5.193 Å, β = 101.96 °
Ti ×1 at 0.0409 0.0000 0.7402; neighbours 4 Re at 2.65–3.14 Å, 4 V at 2.66–3.43 Å, 6 Ti at 2.77–3.03 Å
Ti ×1 at 0.7395 0.5000 0.0019; neighbours 4 Re at 2.66–3.26 Å, 4 V at 2.75–3.07 Å, 6 Ti at 2.77–3.03 Å
V ×1 at 0.4611 0.0000 0.2639; neighbours 4 Re at 2.59–3.15 Å, 8 Ti at 2.66–3.43 Å, 2 V at 2.77 Å
Re ×1 at 0.2585 0.5000 0.4939; neighbours 4 V at 2.59–3.15 Å, 8 Ti at 2.65–3.26 Å, 2 Re at 2.77 Å
Volume 61.1 Å³ per formula unit, formation energy -13 kcal/mol

TiW2Re
Space group Fm-3m (No. 225), 16 atoms in the conventional cell
Cell: a = 6.261 Å
Ti ×4 at 0.5000 0.0000 0.0000; neighbours 8 W at 2.71 Å, 6 Re at 3.13 Å
Re ×4 at 0.5000 0.5000 0.0000; neighbours 8 W at 2.71 Å, 6 Ti at 3.13 Å
W ×8 at 0.2500 0.2500 0.7500; neighbours 4 Re at 2.71 Å, 4 Ti at 2.71 Å, 6 W at 3.13 Å
Volume 61.3 Å³ per formula unit, formation energy -11 kcal/mol
Same arrangement of atoms: MnRh2In, Pd2AgTl, CrFe2Si, MoFe2Al

TiWRe2
Space group Fm-3m (No. 225), 16 atoms in the conventional cell
Cell: a = 6.220 Å
Ti ×4 at 0.0000 0.0000 0.5000; neighbours 8 Re at 2.69 Å, 6 W at 3.11 Å
Re ×8 at 0.2500 0.2500 0.2500; neighbours 4 W at 2.69 Å, 4 Ti at 2.69 Å, 6 Re at 3.11 Å
W ×4 at 0.0000 0.0000 0.0000; neighbours 8 Re at 2.69 Å, 6 Ti at 3.11 Å
Volume 60.2 Å³ per formula unit, formation energy -29 kcal/mol
Same arrangement of atoms: Ru2GaGe, ScCuHg2, MnCo2Al, Sc2OsIr

ReTl
Space group R-3m (No. 166), 12 atoms in the conventional cell
Cell: a = 4.375 Å, c = 14.447 Å
Tl ×6 at 0.0000 0.0000 0.8882; neighbours 7 Re at 2.90–3.11 Å, 4 Tl at 2.98–3.23 Å
Re ×6 at 0.0000 0.0000 0.6803; neighbours 3 Re at 2.56 Å, 7 Tl at 2.90–3.11 Å
Volume 39.9 Å³ per formula unit, formation energy 35 kcal/mol

URe2
Space group P6_3/mmc (No. 194), 12 atoms in the conventional cell
Cell: a = 5.503 Å, c = 8.208 Å
U ×4 at 0.6667 0.3333 0.9198; neighbours 4 U at 2.79–3.44 Å, 12 Re at 3.08–3.24 Å
Re ×2 at 0.0000 0.0000 0.0000; neighbours 6 Re at 2.62 Å, 6 U at 3.24 Å
Re ×6 at 0.1712 0.3423 0.7500; neighbours 6 Re at 2.62–2.83 Å, 6 U at 3.08–3.12 Å
Volume 53.8 Å³ per formula unit, formation energy -3 kcal/mol

VRe
Space group Cmmm (No. 65), 4 atoms in the conventional cell
Cell: a = 3.028 Å, b = 4.350 Å, c = 4.241 Å
V ×2 at 0.0000 0.0000 0.0000; neighbours 8 Re at 2.61–3.04 Å, 6 V at 2.65–3.03 Å
Re ×2 at 0.5000 0.0000 0.5000; neighbours 8 V at 2.61–3.04 Å, 6 Re at 2.65–3.03 Å
Volume 27.9 Å³ per formula unit, formation energy -13 kcal/mol

V3Re
Space group Fm-3m (No. 225), 16 atoms in the conventional cell
Cell: a = 6.020 Å
V ×8 at 0.7500 0.7500 0.2500; neighbours 4 Re at 2.61 Å, 10 V at 2.61–3.01 Å
V ×4 at 0.5000 0.5000 0.5000; neighbours 8 V at 2.61 Å, 6 Re at 3.01 Å
Re ×4 at 0.0000 0.0000 0.0000; neighbours 14 V at 2.61–3.01 Å
Volume 54.5 Å³ per formula unit, formation energy -23 kcal/mol
Same arrangement of atoms: Li3Au, CsBa3, KEu3, RbYb3


Crystal structures (±0.05 eV per atom)

### VW2Re
Space group P4/mmm (No. 123), 4 atoms in the conventional cell
Cell: a = 4.385 Å, c = 3.097 Å
V ×1 at 0.0000 0.0000 0.0000; neighbours 8 W at 2.68 Å, 2 V at 3.10 Å, 4 Re at 3.10 Å
Re ×1 at 0.5000 0.5000 0.0000; neighbours 8 W at 2.68 Å, 2 Re at 3.10 Å, 4 V at 3.10 Å
W ×2 at 0.0000 0.5000 0.5000; neighbours 4 Re at 2.68 Å, 4 V at 2.68 Å, 6 W at 3.10 Å
Volume 59.5 Å³ per formula unit, formation energy −0.46 eV per formula unit

---

### Zr2VRe3
Space group P6_3/mmc (No. 194), 12 atoms in the conventional cell
Cell: a = 5.270 Å, c = 8.497 Å
Zr ×4 at 0.6667 0.3333 0.9379; neighbours 9 Re at 3.05–3.08 Å, 3 V at 3.09 Å, 4 Zr at 3.19–3.22 Å
V ×2 at 0.0000 0.0000 0.0000; neighbours 6 Re at 2.63 Å, 6 Zr at 3.09 Å
Re ×6 at 0.1692 0.3384 0.7500; neighbours 4 Re at 2.59–2.68 Å, 2 V at 2.63 Å, 6 Zr at 3.05–3.08 Å
Volume 102.2 Å³ per formula unit, formation energy −2.36 eV per formula unit

---

### WRe2
Space group P6_3/mmc (No. 194), 12 atoms in the conventional cell
Cell: a = 5.098 Å, c = 8.284 Å
Re ×2 at 0.0000 0.0000 0.0000; neighbours 6 Re at 2.57 Å, 6 W at 2.99 Å
Re ×6 at 0.1723 0.3446 0.7500; neighbours 6 Re at 2.46–2.64 Å, 6 W at 2.97–2.98 Å
W ×4 at 0.6667 0.3333 0.9334; neighbours 12 Re at 2.97–2.99 Å, 4 W at 3.04–3.14 Å
Volume 46.6 Å³ per formula unit, formation energy 0.61 eV per formula unit